## Median bond lengths in relaxed crystals (computed)

| bond | neighbours | average length, median (Å) | average length, middle 80% (Å) | crystals | example |
| --- | --- | --- | --- | --- | --- |
| Ta–S | 3 | 2.53 | 2.52–2.53 | 5 | Co2Ta9S6 |
| Ta–S | 4 | 2.27 | 2.27–2.30 | 19 | Ag7TaS6 |
| Ta–S | 6 | 2.46 | 2.44–2.48 | 77 | TaS2 |
| Ta–S | 8 | 2.53 | 2.51–2.58 | 6 | Ta4P4S29 |

## Relaxed crystal structures (±0.03 eV/atom)

### Ta2S
Space group Pbcm (No. 57), 36 atoms in the conventional cell
Cell: a = 7.377 Å, b = 5.568 Å, c = 15.171 Å
Ta ×4 at 0.5083 0.3686 0.7500; neighbours 6 Ta at 2.79–2.89 Å
Ta ×8 at 0.4034 0.3936 0.0893; neighbours 3 S at 2.44–2.58 Å, 1 Ta at 2.85 Å
Ta ×8 at 0.2165 0.6068 0.6542; neighbours 3 S at 2.44–2.58 Å, 1 Ta at 2.89 Å
Ta ×4 at 0.8511 0.8716 0.2500; neighbours 2 S at 2.44 Å
S ×8 at 0.0874 0.2341 0.5967; neighbours 4 Ta at 2.44–2.51 Å
S ×4 at 0.6809 0.2500 0.0000; neighbours 6 Ta at 2.48–2.58 Å
Volume 51.9 Å³ per formula unit, formation energy -0.734 eV/atom

---

### Ba25Bi15O54
Space group P1 (No. 1), 94 atoms in the conventional cell
Cell: a = 6.009 Å, b = 6.196 Å, c = 50.857 Å, α = 90.55 °, β = 91.29 °, γ = 117.73 °
Ba: neighbours 6 to 12 O at 2.41–3.64 Å
Bi: neighbours 5 to 6 O at 2.02–2.62 Å
O: neighbours 1 to 2 Bi at 2.02–2.62 Å, 3 to 5 Ba at 2.41–3.64 Å
Volume 1674.9 Å³ per formula unit, formation energy -2.165 eV/atom